## Crystal structure (calculated, machine-learned potential, ±0.03 eV/atom)

NaFeTiO4
Space group Pnma (No. 62), 28 atoms in the conventional cell
Cell: a = 9.114 Å, b = 2.959 Å, c = 11.291 Å
Na ×4 at 0.3905 0.7500 0.8904; neighbours 6 O at 2.30–2.59 Å
Ti ×4 at 0.7267 0.7500 0.8395; neighbours 6 O at 1.93–2.02 Å
Fe ×4 at 0.9823 0.7500 0.1182; neighbours 6 O at 1.95–2.09 Å
O ×4 at 0.1248 0.7500 0.8099; neighbours 1 Ti at 1.93 Å, 2 Fe at 1.95 Å, 1 Na at 2.59 Å
O ×4 at 0.8804 0.7500 0.4061; neighbours 2 Ti at 1.93 Å, 3 Na at 2.30–2.57 Å
O ×4 at 0.1133 0.2500 0.0407; neighbours 1 Ti at 1.99 Å, 3 Fe at 1.99–2.09 Å
O ×4 at 0.8504 0.2500 0.7695; neighbours 1 Fe at 1.98 Å, 2 Ti at 2.02 Å, 2 Na at 2.36 Å
Volume 76.1 Å³ per formula unit, formation energy -2.467 eV/atom